## Crystal structures of ErSe2 (calculated, from a machine-learned potential, ±1.9 kJ/mol)

A) P4/nmm, 65.5 Å³ per formula unit, energy above the lowest 3.0 kJ/mol
   Er: 9 Se at 2.91–3.00 Å
   Se: 4 Se at 2.84 Å, 4 Er at 3.00 Å
   Se: 5 Er at 2.91–2.94 Å
B) C2/m, 75.7 Å³ per formula unit, energy above the lowest 0.0 kJ/mol
   Er: 8 Se at 2.78–3.34 Å
   Se: 4 Er at 2.78–2.86 Å
   Se: 1 Se at 2.41 Å, 4 Er at 2.90–3.34 Å

* * *

## Crystal structures of ErSi2

1) P6/mmm, 54.7 Å³ per formula unit, relative energy 3.5 kJ/mol; a = 4.058 Å, c = 3.834 Å
   Er (0.000, 0.000, 0.000): 12 Si at 3.03 Å, 8 Er at 3.83–4.06 Å
   Si (0.667, 0.333, 0.500): 3 Si at 2.34 Å, 6 Er at 3.03 Å

2) I4_1/amd, 55.2 Å³ per formula unit, relative energy 0.0 kJ/mol; a = 3.864 Å, c = 14.786 Å; origin choice 2
   Er (0.500, 0.250, 0.625): 12 Si at 2.98–3.16 Å, 8 Er at 3.86–4.17 Å
   Si (0.000, 0.750, 0.544): 3 Si at 2.33–2.39 Å, 6 Er at 2.98–3.16 Å

* * *

## Crystal structures of ErSn3 (±7 meV/atom)

1) Amm2, 102.4 Å³ per formula unit, energy above the lowest 52 meV/atom; a = 4.349 Å, b = 4.351 Å, c = 21.650 Å
   Er (0.500, 0.000, 0.482): 12 Sn at 3.08–3.44 Å, 4 Er at 4.35 Å
   Er (0.000, 0.000, 0.209): 9 Sn at 3.13–3.25 Å, 4 Er at 4.35 Å
   Sn (0.500, 0.000, 0.098): 6 Sn at 3.08–3.42 Å, 4 Er at 3.24–3.33 Å
   Sn (0.500, 0.500, 0.235): 1 Sn at 2.91 Å, 4 Er at 3.13 Å
   Sn (0.500, 0.500, 0.370): 7 Sn at 2.91–3.17 Å, 2 Er at 3.26 Å
   Sn (0.000, 0.500, 0.476): 4 Er at 3.08 Å, 8 Sn at 3.17–3.42 Å
   Sn (0.000, 0.000, 0.358): 6 Sn at 3.09–3.36 Å, 3 Er at 3.23–3.44 Å
   Sn (0.000, 0.500, 0.098): 6 Sn at 3.08–3.42 Å, 4 Er at 3.25–3.33 Å
2) Pm-3m, 98.8 Å³ per formula unit, energy above the lowest 0 meV/atom; a = 4.623 Å
   Er (0.500, 0.500, 0.500): 12 Sn at 3.27 Å, 6 Er at 4.62 Å
   Sn (0.000, 0.500, 0.000): 4 Er at 3.27 Å, 8 Sn at 3.27 Å